Crystal structures of Hg3Bi (computed, ±3 kJ/mol)

a) Pm-3m, 99.6 Å³ per formula unit, relative energy 0.0 kJ/mol
   Hg: 4 Bi at 3.28 Å, 8 Hg at 3.28 Å
   Bi: 12 Hg at 3.28 Å
b) P6_3/mmc, 100.5 Å³ per formula unit, relative energy 2.8 kJ/mol
   Hg: 4 Hg at 3.17–3.26 Å, 4 Bi at 3.22–3.38 Å
   Bi: 12 Hg at 3.22–3.38 Å